# Li4Ni3TP4O16 (Pm), T = V, Mn, Fe, Co and Cu (computed, ±0.7 kcal/mol per atom)

compound       a (Å)  b (Å)  c (Å)   β (°)  T–O distance (Å)  energy of formation (kcal/mol)
Li4Ni3VP4O16   4.659  5.856  10.057  90.0   2.10              -1530
Li4Ni3MnP4O16  4.665  5.879  10.086  90.0   2.09              -1532
Li4Ni3FeP4O16  4.654  5.860  10.045  90.1   2.04              -1500
Li4Ni3CoP4O16  4.655  5.838  10.018  90.0   2.04              -1490
Li4Ni3CuP4O16  4.655  5.887  9.921   90.8   1.96              -1461


# Li4AP2O8 (P2_1/c), A = Mn, Fe, Co and Zn (±0.03 eV per atom)

| compound | a (Å) | b (Å) | c (Å) | β (°) | volume per formula unit (Å³) | A–O distance (Å) | formation energy (eV per formula unit) |
| --- | --- | --- | --- | --- | --- | --- | --- |
| Li4MnP2O8 | 8.169 | 10.287 | 8.092 | 104.6 | 164.5 | 2.03 | -39.47 |
| Li4FeP2O8 | 8.132 | 10.251 | 8.067 | 104.7 | 162.6 | 1.98 | -38.01 |
| Li4CoP2O8 | 8.090 | 10.225 | 8.040 | 104.9 | 160.7 | 1.95 | -37.79 |
| Li4ZnP2O8 | 8.060 | 10.213 | 8.034 | 104.7 | 160.0 | 1.94 | -39.05 |